Relaxed crystal structures (calculated, ±1.2 kcal/mol per atom)

Ca2SnS4
Space group Pnma (No. 62), 28 atoms in the conventional cell
Cell: a = 12.687 Å, b = 3.825 Å, c = 12.986 Å
Ca ×4 at 0.5778 0.7500 0.8939; neighbours 6 S at 2.71–2.97 Å
Ca ×4 at 0.2611 0.2500 0.8588; neighbours 7 S at 2.77–3.15 Å
Sn ×4 at 0.9456 0.7500 0.8816; neighbours 6 S at 2.40–2.68 Å
S ×4 at 0.2762 0.7500 0.7001; neighbours 1 Sn at 2.40 Å, 3 Ca at 2.80–2.82 Å
S ×4 at 0.8753 0.7500 0.5350; neighbours 5 Ca at 2.71–2.77 Å
S ×4 at 0.0323 0.2500 0.7754; neighbours 2 Sn at 2.60 Å, 3 Ca at 2.97–3.10 Å
S ×4 at 0.1117 0.7500 0.9846; neighbours 3 Sn at 2.50–2.68 Å, 2 Ca at 3.15 Å
Volume 157.5 Å³ per formula unit, formation energy -247 kcal/mol

HNF2
Space group Pca2_1 (No. 29), 16 atoms in the conventional cell
Cell: a = 6.536 Å, b = 4.813 Å, c = 5.417 Å
H ×4 at 0.6921 0.7473 0.0875; neighbours 1 N at 1.03 Å
N ×4 at 0.6361 0.7773 0.2636; neighbours 1 H at 1.03 Å, 2 F at 1.39 Å
F ×4 at 0.5668 0.0506 0.2471; neighbours 1 N at 1.39 Å
F ×4 at 0.4558 0.6238 0.2569; neighbours 1 N at 1.39 Å
Volume 42.6 Å³ per formula unit, formation energy -28 kcal/mol

Hf3Si2
Space group P4/mbm (No. 127), 10 atoms in the conventional cell
Cell: a = 6.989 Å, c = 3.647 Å
Hf ×4 at 0.1729 0.3271 0.5000; neighbours 6 Si at 2.71–2.78 Å, 11 Hf at 3.16–3.66 Å
Hf ×2 at 0.5000 0.5000 0.0000; neighbours 4 Si at 2.77 Å, 10 Hf at 3.16–3.65 Å
Si ×4 at 0.8759 0.3759 0.0000; neighbours 1 Si at 2.45 Å, 8 Hf at 2.71–2.78 Å
Volume 89.1 Å³ per formula unit, formation energy -100 kcal/mol

* * *

Relaxed crystal structures (±0.05 eV/atom)

### LiCaSb
Space group Pnma (No. 62), 12 atoms in the conventional cell
Cell: a = 7.609 Å, b = 4.607 Å, c = 8.240 Å
Li ×4 at 0.3474 0.7500 0.4269; neighbours 4 Sb at 2.77–2.92 Å, 6 Ca at 3.20–3.62 Å
Ca ×4 at 0.9907 0.7500 0.7030; neighbours 6 Sb at 3.18–3.74 Å, 6 Li at 3.20–3.62 Å, 4 Ca at 3.88–4.06 Å
Sb ×4 at 0.2307 0.7500 0.0989; neighbours 4 Li at 2.77–2.92 Å, 6 Ca at 3.18–3.74 Å
Volume 72.2 Å³ per formula unit, formation energy -1.074 eV/atom

### LiMgPt2
Space group I-4m2 (No. 119), 8 atoms in the conventional cell
Cell: a = 3.836 Å, c = 7.934 Å
Li ×2 at 0.5000 0.0000 0.7500; neighbours 8 Pt at 2.71–2.76 Å, 4 Mg at 2.76 Å
Mg ×2 at 0.0000 0.0000 0.5000; neighbours 8 Pt at 2.71–2.76 Å, 4 Li at 2.76 Å
Pt ×2 at 0.0000 0.5000 0.7500; neighbours 4 Li at 2.71 Å, 4 Pt at 2.76 Å, 4 Mg at 2.76 Å
Pt ×2 at 0.5000 0.5000 0.5000; neighbours 4 Mg at 2.71 Å, 4 Pt at 2.76 Å, 4 Li at 2.76 Å
Volume 58.4 Å³ per formula unit, formation energy -0.487 eV/atom
Same arrangement of atoms: LiCuGa2, Ag2CdIn, MgPt2Sn, RuOs2Sn

### LiPbFeO3
Space group Cm (No. 8), 12 atoms in the conventional cell
Cell: a = 10.796 Å, b = 4.041 Å, c = 3.481 Å, β = 106.95 °
Li ×2 at 0.0241 0.5000 0.8648; neighbours 5 O at 1.98–2.18 Å
Fe ×2 at 0.1364 0.0000 0.4853; neighbours 5 O at 1.92–2.02 Å
Pb ×2 at 0.3307 0.5000 0.0453; neighbours 7 O at 2.36–3.04 Å
O ×2 at 0.0517 0.0000 0.9152; neighbours 2 Fe at 1.93–1.97 Å, 2 Li at 2.04 Å, 1 Pb at 2.55 Å
O ×2 at 0.3223 0.0000 0.6899; neighbours 1 Fe at 1.92 Å, 1 Li at 2.08 Å, 4 Pb at 2.36–3.04 Å
O ×2 at 0.1347 0.5000 0.4994; neighbours 2 Li at 1.98–2.18 Å, 2 Fe at 2.02 Å, 2 Pb at 2.40–2.99 Å
Volume 72.6 Å³ per formula unit, formation energy -1.578 eV/atom

### MnNbH8O5F5
Space group P2_1 (No. 4), 40 atoms in the conventional cell
Cell: a = 5.604 Å, b = 10.442 Å, c = 7.503 Å, β = 107.60 °
Mn ×2 at 0.0012 0.5008 0.7431; neighbours 1 F at 2.08 Å, 5 O at 2.15–2.18 Å
Nb ×2 at 0.4890 0.5026 0.2278; neighbours 1 O at 1.74 Å, 5 F at 1.95–2.07 Å
H ×2 at 0.7686 0.6413 0.9569; neighbours 1 O at 0.97 Å
H ×2 at 0.2642 0.3636 0.5467; neighbours 1 O at 0.97 Å
H ×2 at 0.7923 0.3472 0.9640; neighbours 1 O at 0.97 Å
H ×2 at 0.2162 0.6526 0.5279; neighbours 1 O at 0.97 Å
H ×2 at 0.7481 0.7205 0.7785; neighbours 1 O at 0.97 Å
H ×2 at 0.2343 0.2776 0.7060; neighbours 1 O at 0.97 Å
H ×2 at 0.7712 0.2755 0.7803; neighbours 1 O at 0.97 Å
H ×2 at 0.2034 0.7335 0.6970; neighbours 1 O at 0.97 Å
O ×2 at 0.7534 0.6338 0.8253; neighbours 2 H at 0.97 Å, 1 Mn at 2.18 Å
O ×2 at 0.2568 0.3657 0.6740; neighbours 2 H at 0.97 Å, 1 Mn at 2.18 Å
O ×2 at 0.8746 0.3357 0.8685; neighbours 2 H at 0.97 Å, 1 Mn at 2.18 Å
O ×2 at 0.1201 0.6650 0.6143; neighbours 2 H at 0.97 Å, 1 Mn at 2.17 Å
O ×2 at 0.2723 0.5324 0.0112; neighbours 1 Nb at 1.74 Å, 1 Mn at 2.15 Å
F ×2 at 0.6512 0.3581 0.1453; neighbours 1 Nb at 1.96 Å
F ×2 at 0.3834 0.6409 0.3621; neighbours 1 Nb at 1.95 Å
F ×2 at 0.7499 0.6154 0.1958; neighbours 1 Nb at 1.95 Å
F ×2 at 0.2805 0.3807 0.3115; neighbours 1 Nb at 1.96 Å
F ×2 at 0.7400 0.4592 0.4865; neighbours 1 Nb at 2.07 Å, 1 Mn at 2.08 Å
Volume 209.2 Å³ per formula unit, formation energy -1.920 eV/atom

### LiInMo2O8
Space group P2_1/c (No. 14), 48 atoms in the conventional cell
Cell: a = 7.119 Å, b = 7.945 Å, c = 12.812 Å, β = 104.28 °
Li ×4 at 0.0392 0.1555 0.3581; neighbours 5 O at 1.97–2.27 Å
In ×4 at 0.6208 0.6600 0.4690; neighbours 6 O at 2.10–2.18 Å
Mo ×4 at 0.4841 0.5886 0.1731; neighbours 4 O at 1.73–1.79 Å
Mo ×4 at 0.9043 0.2862 0.5754; neighbours 4 O at 1.71–1.86 Å
O ×4 at 0.9240 0.6862 0.5069; neighbours 1 Mo at 1.81 Å, 1 Li at 2.10 Å, 1 In at 2.10 Å
O ×4 at 0.1308 0.5745 0.9118; neighbours 1 Mo at 1.71 Å, 1 Li at 2.00 Å
O ×4 at 0.9890 0.8586 0.7981; neighbours 1 Mo at 1.71 Å, 1 Li at 1.97 Å
O ×4 at 0.2545 0.6754 0.1470; neighbours 1 Mo at 1.73 Å, 1 Li at 2.08 Å
O ×4 at 0.4210 0.4411 0.6874; neighbours 1 Mo at 1.76 Å, 1 In at 2.11 Å
O ×4 at 0.5375 0.8893 0.3893; neighbours 1 Mo at 1.76 Å, 1 In at 2.10 Å
O ×4 at 0.3569 0.2792 0.8797; neighbours 1 Mo at 1.79 Å, 1 In at 2.13 Å, 1 Li at 2.27 Å
O ×4 at 0.6720 0.4039 0.5305; neighbours 1 Mo at 1.86 Å, 2 In at 2.15–2.18 Å
Volume 175.6 Å³ per formula unit, formation energy -2.044 eV/atom

### MgCr2W2O8
Space group P-1 (No. 2), 13 atoms in the conventional cell
Cell: a = 4.867 Å, b = 5.550 Å, c = 5.619 Å, α = 118.25 °, β = 90.39 °, γ = 92.21 °
Mg ×1 at 0.0000 0.0000 0.5000; neighbours 6 O at 1.91–2.05 Å
Cr ×2 at 0.5050 0.9816 0.7410; neighbours 6 O at 1.94–2.06 Å
W ×2 at 0.9911 0.4675 0.2027; neighbours 6 O at 1.90–2.18 Å, 1 W at 2.47 Å
O ×2 at 0.8080 0.7587 0.1384; neighbours 2 W at 2.01–2.05 Å, 1 Mg at 2.02 Å, 1 Cr at 2.03 Å
O ×2 at 0.1761 0.2809 0.4010; neighbours 1 Mg at 2.05 Å, 1 Cr at 2.06 Å, 2 W at 2.07–2.18 Å
O ×2 at 0.3147 0.7884 0.9070; neighbours 1 W at 1.90 Å, 2 Cr at 1.94 Å
O ×2 at 0.6891 0.2255 0.6163; neighbours 1 Mg at 1.91 Å, 2 Cr at 1.98 Å, 1 W at 2.12 Å
Volume 133.5 Å³ per formula unit, formation energy -2.171 eV/atom